# Polymorphs of CsGaHP3O10 (computed, ±10 kJ/mol)

A) Pca2_1, 226.6 Å³ per formula unit, energy above the lowest 0.0 kJ/mol
   Cs: 13 O at 3.05–3.87 Å
   Ga: 6 O at 1.92–1.96 Å
   P: 4 O at 1.49–1.63 Å
   H: 1 O at 1.03 Å
   O: 1 to 2 P at 1.49–1.63 Å, 0 to 1 Ga at 1.92–1.96 Å, 0 to 2 Cs at 3.05–3.87 Å, 0 to 1 H at 1.03 Å

B) Pc, 228.7 Å³ per formula unit, energy above the lowest 1.8 kJ/mol
   Cs: 10 O at 3.02–3.50 Å
   Ga: 6 O at 1.92–1.97 Å
   P: 4 O at 1.49–1.62 Å
   H: 1 O at 1.05 Å
   O: 1 to 2 P at 1.49–1.62 Å, 0 to 1 Ga at 1.92–1.97 Å, 0 to 2 Cs at 3.02–3.50 Å, 0 to 1 H at 1.05 Å

C) P1, 226.2 Å³ per formula unit, energy above the lowest 0.6 kJ/mol
   Cs: 13 O at 2.97–4.00 Å
   Ga: 6 O at 1.92–1.97 Å
   P: 4 O at 1.49–1.64 Å
   H: 1 O at 1.04 Å
   O: 1 to 2 P at 1.49–1.64 Å, 1 to 2 Cs at 2.97–4.00 Å, 0 to 1 H at 1.04 Å, 0 to 1 Ga at 1.92–1.97 Å